## Crystal structure (computed, machine-learned potential, ±0.05 eV/atom)

### Mg14MnSi
Space group P-6m2 (No. 187), 16 atoms in the conventional cell
Cell: a = 6.255 Å, c = 10.031 Å
Mg ×3 at 0.0019 0.5010 0.0000
Mg ×3 at 0.9965 0.4983 0.5000
Mg ×6 at 0.1625 0.8375 0.2528
Mg ×2 at 0.6667 0.3333 0.2488
Mn ×1 at 0.0000 0.0000 0.0000
Si ×1 at 0.0000 0.0000 0.5000
Volume 339.9 Å³ per formula unit, formation energy 0.049 eV/atom
Same arrangement of atoms: Mg14MoCd, CaMg14Bi, Mg14CrMo, Mg14LaCd